Relaxed crystal structures (computed, from a machine-learned potential, ±0.05 eV per atom)

TiCoGa5
Space group P4/mmm (No. 123), 7 atoms in the conventional cell
Cell: a = 4.042 Å, c = 6.469 Å
Ti ×1 at 0.0000 0.0000 0.0000; neighbours 12 Ga at 2.79–2.86 Å, 2 Co at 3.23 Å
Ga ×4 at 0.0000 0.5000 0.2976; neighbours 2 Co at 2.41 Å, 7 Ga at 2.62–2.86 Å, 2 Ti at 2.79 Å
Ga ×1 at 0.5000 0.5000 0.0000; neighbours 8 Ga at 2.79 Å, 4 Ti at 2.86 Å
Co ×1 at 0.0000 0.0000 0.5000; neighbours 8 Ga at 2.41 Å, 2 Ti at 3.23 Å
Volume 105.7 Å³ per formula unit, formation energy -2.64 eV per formula unit

Na2MgLa2Ti3O10
Space group I-4m2 (No. 119), 36 atoms in the conventional cell
Cell: a = 3.916 Å, c = 26.886 Å
Na ×4 at 0.5000 0.5000 0.1901; neighbours 9 O at 2.30–2.90 Å
La ×4 at 0.5000 0.5000 0.0734; neighbours 12 O at 2.60–2.78 Å
Mg ×2 at 0.5000 0.0000 0.2500; neighbours 4 O at 2.09 Å
Ti ×4 at 0.5000 0.5000 0.3521; neighbours 6 O at 1.96–2.03 Å
Ti ×2 at 0.0000 0.0000 0.0000; neighbours 6 O at 1.95 Å
O ×4 at 0.0000 0.5000 0.3627; neighbours 2 Ti at 1.98 Å, 2 Na at 2.42 Å, 2 La at 2.60 Å
O ×4 at 0.5000 0.0000 0.3548; neighbours 2 Ti at 1.96 Å, 2 Na at 2.30 Å, 2 La at 2.75 Å
O ×4 at 0.5000 0.5000 0.2777; neighbours 1 Ti at 2.00 Å, 2 Mg at 2.09 Å, 5 Na at 2.36–2.90 Å
O ×4 at 0.5000 0.0000 0.0002; neighbours 2 Ti at 1.96 Å, 4 La at 2.77 Å
O ×4 at 0.0000 0.0000 0.0725; neighbours 2 Ti at 1.95–2.03 Å, 4 La at 2.77 Å
Volume 206.1 Å³ per formula unit, formation energy -54.55 eV per formula unit

MnAs2O4
Space group P4_2/mbc (No. 135), 28 atoms in the conventional cell
Cell: a = 8.553 Å, c = 5.667 Å
Mn ×4 at 0.5000 0.0000 0.7500; neighbours 6 O at 2.11–2.23 Å
As ×8 at 0.6753 0.3092 0.5000; neighbours 3 O at 1.72–1.86 Å
O ×8 at 0.6100 0.1453 0.0000; neighbours 1 As at 1.72 Å, 2 Mn at 2.11 Å
O ×8 at 0.6844 0.8156 0.2500; neighbours 2 As at 1.86 Å, 1 Mn at 2.23 Å
Volume 103.6 Å³ per formula unit, formation energy -11.23 eV per formula unit
Same arrangement of atoms: CuAs2O4, ZnSb2O4, CoAs2O4, CuSb2O4

HfRhGe
Space group Pnma (No. 62), 12 atoms in the conventional cell
Cell: a = 6.511 Å, b = 3.960 Å, c = 7.501 Å
Hf ×4 at 0.5227 0.7500 0.8096; neighbours 6 Ge at 2.78–3.61 Å, 6 Rh at 2.91–3.11 Å, 6 Hf at 3.38–3.96 Å
Ge ×4 at 0.7655 0.7500 0.1161; neighbours 4 Rh at 2.47–2.52 Å, 6 Hf at 2.78–3.61 Å
Rh ×4 at 0.6478 0.7500 0.4337; neighbours 4 Ge at 2.47–2.52 Å, 6 Hf at 2.91–3.11 Å, 2 Rh at 2.93 Å
Volume 48.4 Å³ per formula unit, formation energy -2.96 eV per formula unit

Sr2Co2O5
Space group P1 (No. 1), 9 atoms in the conventional cell
Cell: a = 5.554 Å, b = 5.565 Å, c = 5.609 Å, α = 61.58 °, β = 89.89 °, γ = 60.13 °
Sr ×1 at 0.7423 0.6123 0.1059; neighbours 8 O at 2.45–3.03 Å
Sr ×1 at 0.2302 0.6124 0.6066; neighbours 10 O at 2.49–3.24 Å
Co ×1 at 0.0229 0.0692 0.9084; neighbours 4 O at 1.75–1.99 Å
Co ×1 at 0.4785 0.1557 0.3031; neighbours 4 O at 1.75–2.00 Å
O ×1 at 0.0868 0.2621 0.5863; neighbours 1 Co at 1.75 Å, 3 Sr at 2.46–3.23 Å
O ×1 at 0.2176 0.6124 0.1029; neighbours 2 Co at 1.86 Å, 4 Sr at 2.64–2.91 Å
O ×1 at 0.7353 0.9625 0.6236; neighbours 1 Co at 1.75 Å, 3 Sr at 2.45–3.24 Å
O ×1 at 0.2987 0.0084 0.1916; neighbours 2 Co at 1.83–1.99 Å, 4 Sr at 2.52–3.23 Å
O ×1 at 0.6961 0.2138 0.0198; neighbours 2 Co at 1.83–2.00 Å, 4 Sr at 2.53–3.24 Å
Volume 125.8 Å³ per formula unit, formation energy -18.47 eV per formula unit

ZrCoP
Space group Pnma (No. 62), 12 atoms in the conventional cell
Cell: a = 6.307 Å, b = 3.680 Å, c = 7.142 Å
Zr ×4 at 0.5201 0.7500 0.1822; neighbours 6 P at 2.66–3.46 Å, 6 Co at 2.78–2.97 Å, 6 Zr at 3.20–3.68 Å
Co ×4 at 0.3604 0.2500 0.4384; neighbours 4 P at 2.30–2.46 Å, 2 Co at 2.69 Å, 6 Zr at 2.78–2.97 Å
P ×4 at 0.7737 0.7500 0.8848; neighbours 4 Co at 2.30–2.46 Å, 6 Zr at 2.66–3.46 Å
Volume 41.4 Å³ per formula unit, formation energy -3.72 eV per formula unit

* * *

Mg2ClO3
Space group P-1 (No. 2), 12 atoms in the conventional cell
Cell: a = 5.585 Å, b = 5.651 Å, c = 7.140 Å, α = 68.95 °, β = 78.37 °, γ = 88.59 °
Mg ×2 at 0.7507 0.0106 0.4754; neighbours 6 O at 1.96–2.28 Å
Mg ×2 at 0.2698 0.5270 0.4589; neighbours 6 O at 1.96–2.55 Å, 1 Cl at 2.98 Å
Cl ×2 at 0.5555 0.3356 0.9911; neighbours 1 Cl at 1.98 Å, 1 Mg at 2.98 Å
O ×2 at 0.0497 0.8417 0.3719; neighbours 1 O at 1.55 Å, 4 Mg at 2.04–2.55 Å
O ×2 at 0.9831 0.6756 0.6037; neighbours 1 O at 1.55 Å, 4 Mg at 2.05–2.28 Å
O ×2 at 0.5083 0.7520 0.4959; neighbours 4 Mg at 1.96–1.98 Å
Volume 102.8 Å³ per formula unit, formation energy -10.64 eV per formula unit

Pu2Br2O
Space group P4/mmm (No. 123), 5 atoms in the conventional cell
Cell: a = 3.725 Å, c = 13.123 Å
Pu ×2 at 0.5000 0.5000 0.1576; neighbours 1 O at 2.07 Å, 1 Br at 2.63 Å
Br ×2 at 0.5000 0.5000 0.6417; neighbours 1 Pu at 2.63 Å
O ×1 at 0.5000 0.5000 0.0000; neighbours 2 Pu at 2.07 Å
Volume 182.1 Å³ per formula unit, formation energy -5.86 eV per formula unit
Same arrangement of atoms: Th2NBr2, Pu2Cl2O

Sc2Mo4Al3C3
Space group Cmcm (No. 63), 48 atoms in the conventional cell
Cell: a = 9.335 Å, b = 5.360 Å, c = 13.473 Å
Sc ×8 at 0.0000 0.1634 0.6087; neighbours 3 C at 2.31–2.32 Å, 8 Mo at 3.07–3.17 Å, 6 Al at 3.17–3.41 Å, 2 Sc at 3.41–3.81 Å
Al ×4 at 0.5000 0.1902 0.7500; neighbours 4 Al at 2.70 Å, 4 Mo at 2.75 Å, 4 Sc at 3.17–3.41 Å
Al ×8 at 0.2594 0.9119 0.7500; neighbours 4 Al at 2.69 Å, 4 Mo at 2.78 Å, 4 Sc at 3.23–3.36 Å
Mo ×16 at 0.1630 0.3287 0.0799; neighbours 3 C at 2.06–2.13 Å, 3 Al at 2.75–2.78 Å, 5 Mo at 2.83–3.13 Å, 4 Sc at 3.07–3.17 Å
C ×8 at 0.3340 0.5000 0.5000; neighbours 4 Mo at 2.06–2.13 Å, 2 Sc at 2.31 Å
C ×4 at 0.5000 0.0000 0.5000; neighbours 4 Mo at 2.08 Å, 2 Sc at 2.32 Å
Volume 168.5 Å³ per formula unit, formation energy -5.29 eV per formula unit

Li9Ni2AlO8
Space group Pnma (No. 62), 80 atoms in the conventional cell
Cell: a = 15.696 Å, b = 6.386 Å, c = 7.303 Å
Li ×8 at 0.5689 0.5165 0.5382; neighbours 4 O at 1.88–1.98 Å
Li ×4 at 0.6434 0.2500 0.3491; neighbours 5 O at 1.88–2.40 Å
Li ×8 at 0.6204 0.5057 0.1142; neighbours 4 O at 1.88–2.11 Å
Li ×4 at 0.6716 0.7500 0.3462; neighbours 3 O at 1.81–1.89 Å
Li ×4 at 0.6823 0.2500 0.8298; neighbours 4 O at 1.87–2.21 Å
Li ×8 at 0.7078 0.0106 0.5711; neighbours 4 O at 1.95–2.03 Å
Al ×4 at 0.5028 0.7500 0.8393; neighbours 4 O at 1.77–1.82 Å
Ni ×4 at 0.5237 0.2500 0.7737; neighbours 4 O at 1.97–2.03 Å
Ni ×4 at 0.6954 0.7500 0.8178; neighbours 4 O at 1.93–1.99 Å
O ×8 at 0.5238 0.4735 0.2912; neighbours 1 Al at 1.77 Å, 4 Li at 1.92–2.40 Å, 1 Ni at 1.97 Å
O ×4 at 0.5880 0.2500 0.0063; neighbours 1 Al at 1.82 Å, 3 Li at 1.88–1.96 Å, 1 Ni at 1.98 Å
O ×4 at 0.6260 0.2500 0.6035; neighbours 6 Li at 1.87–2.01 Å, 1 Ni at 2.03 Å
O ×4 at 0.6386 0.7500 0.5839; neighbours 5 Li at 1.81–1.99 Å, 1 Ni at 1.93 Å
O ×4 at 0.5940 0.7500 0.9813; neighbours 1 Al at 1.77 Å, 2 Li at 1.88 Å, 1 Ni at 1.99 Å
O ×8 at 0.7251 0.0086 0.2952; neighbours 6 Li at 1.89–2.21 Å, 1 Ni at 1.99 Å
Volume 183.0 Å³ per formula unit, formation energy -40.37 eV per formula unit